Relaxed crystal structure (computed, from a machine-learned potential, ±1.2 kcal/mol per atom)

### C2HN3
Space group Cmce (No. 64), 144 atoms in the conventional cell
Cell: a = 6.336 Å, b = 12.667 Å, c = 16.598 Å
H ×8 at 0.5000 0.5514 0.5812; neighbours 1 N at 1.02 Å
H ×8 at 0.5000 0.6777 0.6283; neighbours 1 N at 1.02 Å
H ×8 at 0.5000 0.8932 0.6134; neighbours 1 N at 1.02 Å
C ×8 at 0.5000 0.5408 0.8396; neighbours 3 N at 1.33–1.38 Å
C ×8 at 0.5000 0.6770 0.9278; neighbours 3 N at 1.32–1.40 Å
C ×8 at 0.5000 0.7024 0.7837; neighbours 3 N at 1.32–1.38 Å
C ×8 at 0.5000 0.8527 0.8710; neighbours 3 N at 1.30–1.39 Å
C ×8 at 0.5000 0.8714 0.7354; neighbours 3 N at 1.32–1.37 Å
C ×8 at 0.0000 0.8251 0.4938; neighbours 3 N at 1.31–1.36 Å
N ×8 at 0.5000 0.5994 0.7728; neighbours 2 C at 1.32–1.34 Å
N ×8 at 0.5000 0.5734 0.9159; neighbours 2 C at 1.33 Å
N ×8 at 0.5000 0.7440 0.8607; neighbours 3 C at 1.38–1.40 Å
N ×8 at 0.5000 0.7669 0.7200; neighbours 2 C at 1.34 Å
N ×8 at 0.5000 0.8934 0.9432; neighbours 2 C at 1.30–1.36 Å
N ×8 at 0.5000 0.9166 0.8070; neighbours 2 C at 1.32–1.34 Å
N ×8 at 0.5000 0.9325 0.6672; neighbours 1 H at 1.02 Å, 2 C at 1.37 Å
N ×8 at 0.0000 0.7180 0.4989; neighbours 2 C at 1.32–1.36 Å
N ×8 at 0.0000 0.8684 0.4219; neighbours 2 H at 1.02 Å, 1 C at 1.31 Å
Volume 55.5 Å³ per formula unit, formation energy 13 kcal/mol

---

Relaxed crystal structures (±0.05 eV/atom)

C2H8N2O6S3
Space group P2/c (No. 13), 84 atoms in the conventional cell
Cell: a = 10.032 Å, b = 9.625 Å, c = 10.596 Å, β = 118.64 °
H ×4 at 0.0464 0.3561 0.5918
H ×4 at 0.5619 0.2939 0.3867
H ×4 at 0.6782 0.4097 0.3448
H ×4 at 0.6437 0.4460 0.4929
H ×4 at 0.6826 0.8387 0.2407
H ×4 at 0.7306 0.9546 0.5993
H ×4 at 0.9018 0.9096 0.5939
H ×4 at 0.8369 0.8049 0.6955
C ×4 at 0.6576 0.3653 0.4284
C ×4 at 0.8042 0.8707 0.6016
S ×4 at 0.8159 0.2655 0.5402
S ×2 at 0.0000 0.4776 0.7500
S ×4 at 0.6990 0.7656 0.4521
S ×2 at 0.5000 0.9726 0.2500
N ×4 at 0.9568 0.3793 0.6097
N ×4 at 0.6506 0.8729 0.3139
O ×4 at 0.8554 0.1742 0.4572
O ×4 at 0.7955 0.2103 0.6555
O ×4 at 0.8666 0.5479 0.7294
O ×4 at 0.7962 0.6665 0.4356
O ×4 at 0.5653 0.7173 0.4535
O ×4 at 0.5009 0.0432 0.3679
Volume 224.5 Å³ per formula unit, formation energy -0.599 eV/atom

CH4N3O3S
Space group C2/c (No. 15), 96 atoms in the conventional cell
Cell: a = 10.791 Å, b = 8.009 Å, c = 11.633 Å, β = 100.66 °
H ×8 at 0.3345 0.6284 0.7061
H ×8 at 0.2920 0.5449 0.5659
H ×8 at 0.1034 0.8692 0.5821
H ×8 at 0.0238 0.7278 0.9510
C ×8 at 0.0661 0.7863 0.4158
S ×8 at 0.9653 0.6444 0.3249
N ×8 at 0.6526 0.3740 0.3785
N ×8 at 0.0474 0.7934 0.5240
N ×8 at 0.7964 0.6191 0.6231
O ×8 at 0.8572 0.7242 0.6874
O ×8 at 0.7110 0.5354 0.6570
O ×8 at 0.8205 0.5913 0.5226
Volume 123.5 Å³ per formula unit, formation energy -0.297 eV/atom

C5H12N2O5S2
Space group P-1 (No. 2), 52 atoms in the conventional cell
Cell: a = 5.712 Å, b = 7.179 Å, c = 12.556 Å, α = 78.00 °, β = 88.70 °, γ = 82.91 °
H ×2 at 0.3971 0.7387 0.7474
H ×2 at 0.5140 0.6967 0.8822
H ×2 at 0.5425 0.9204 0.7912
H ×2 at 0.2367 0.2126 0.8469
H ×2 at 0.1919 0.4050 0.9195
H ×2 at 0.1668 0.1638 0.9899
H ×2 at 0.7320 0.2374 0.4622
H ×2 at 0.6072 0.0712 0.5663
H ×2 at 0.4656 0.3104 0.5253
H ×2 at 0.0420 0.0686 0.6859
H ×2 at 0.0815 0.1874 0.5491
H ×2 at 0.1214 0.3069 0.6556
C ×2 at 0.5346 0.7675 0.7978
C ×2 at 0.1425 0.2666 0.9125
C ×2 at 0.6565 0.3870 0.6840
C ×2 at 0.6341 0.2213 0.5382
C ×2 at 0.0196 0.2070 0.6289
S ×2 at 0.8084 0.6795 0.7508
S ×2 at 0.8397 0.2933 0.8856
N ×2 at 0.8091 0.4419 0.7623
N ×2 at 0.7709 0.2837 0.6181
O ×2 at 0.8234 0.7523 0.6361
O ×2 at 0.9905 0.7006 0.8216
O ×2 at 0.7719 0.1173 0.8668
O ×2 at 0.7142 0.3846 0.9641
O ×2 at 0.4456 0.4421 0.6826
Volume 249.9 Å³ per formula unit, formation energy -0.443 eV/atom

---

Crystal structures of CH3O3 (±5 kJ/mol)

A) P2_1/c, 60.7 Å³ per formula unit, energy above the lowest 5.2 kJ/mol
   H: 1 O at 0.97 Å
   H: 1 O at 1.00 Å
   H: 1 O at 0.97 Å
   C: 2 O at 1.21–1.30 Å, 1 C at 1.54 Å
   O: 1 H at 1.00 Å, 1 C at 1.30 Å
   O: 1 C at 1.21 Å
   O: 2 H at 0.97 Å

B) P2_1/c, 60.8 Å³ per formula unit, energy above the lowest 0.1 kJ/mol
   H: 1 O at 1.03 Å
   H: 1 O at 0.97 Å
   H: 1 O at 0.97 Å
   C: 2 O at 1.22–1.29 Å, 1 C at 1.54 Å
   O: 1 H at 1.03 Å, 1 C at 1.29 Å
   O: 1 C at 1.22 Å
   O: 2 H at 0.97 Å

C) P2_1/c, 61.1 Å³ per formula unit, energy above the lowest 0.0 kJ/mol
   H: 1 O at 1.01 Å
   H: 1 O at 0.97 Å
   H: 1 O at 0.97 Å
   C: 2 O at 1.22–1.30 Å, 1 C at 1.53 Å
   O: 1 H at 1.01 Å, 1 C at 1.30 Å
   O: 1 C at 1.22 Å
   O: 2 H at 0.97 Å

---

Relaxed crystal structures (±1.2 kcal/mol per atom)

CH3S
Space group P2_1/c (No. 14), 40 atoms in the conventional cell
Cell: a = 8.412 Å, b = 6.383 Å, c = 8.357 Å, β = 95.03 °
H ×4 at 0.4285 0.8281 0.4023; neighbours 1 C at 1.09 Å
H ×4 at 0.0240 0.2579 0.5963; neighbours 1 C at 1.09 Å
H ×4 at 0.2107 0.1242 0.6359; neighbours 1 C at 1.09 Å
H ×4 at 0.3965 0.4032 0.8537; neighbours 1 C at 1.09 Å
H ×4 at 0.5175 0.9396 0.2358; neighbours 1 C at 1.09 Å
H ×4 at 0.1102 0.3806 0.9399; neighbours 1 C at 1.09 Å
C ×4 at 0.4135 0.9414 0.3044; neighbours 3 H at 1.09 Å, 1 S at 1.81 Å
C ×4 at 0.1353 0.2863 0.0482; neighbours 3 H at 1.09 Å, 1 S at 1.81 Å
S ×4 at 0.2365 0.4459 0.4858; neighbours 1 C at 1.81 Å, 1 S at 2.04 Å
S ×4 at 0.2387 0.6409 0.6787; neighbours 1 C at 1.81 Å, 1 S at 2.04 Å
Volume 55.9 Å³ per formula unit, formation energy -17 kcal/mol

MoWTeSeS2
Space group P3m1 (No. 156), 12 atoms in the conventional cell
Cell: a = 3.264 Å, c = 34.018 Å
Te ×1 at 0.3333 0.6667 0.0389; neighbours 3 Mo at 2.67 Å, 6 Te at 3.26 Å
Te ×1 at 0.3333 0.6667 0.1506; neighbours 3 Mo at 2.68 Å, 6 Te at 3.26 Å
Mo ×1 at 0.0000 0.0000 0.0947; neighbours 6 Te at 2.67 Å, 6 Mo at 3.26 Å
Mo ×1 at 0.3333 0.6667 0.2891; neighbours 6 S at 2.43 Å
W ×1 at 0.0000 0.0000 0.4671; neighbours 6 S at 2.43 Å
W ×1 at 0.3333 0.6667 0.6520; neighbours 6 Se at 2.52 Å
Se ×1 at 0.0000 0.0000 0.7012; neighbours 3 W at 2.52 Å
Se ×1 at 0.0000 0.0000 0.6027; neighbours 3 W at 2.52 Å
S ×1 at 0.0000 0.0000 0.3340; neighbours 3 Mo at 2.43 Å
S ×1 at 0.3333 0.6667 0.4220; neighbours 3 W at 2.43 Å
S ×1 at 0.3333 0.6667 0.5121; neighbours 3 W at 2.43 Å
S ×1 at 0.0000 0.0000 0.2442; neighbours 3 Mo at 2.43 Å
Volume 156.9 Å³ per formula unit, formation energy -87 kcal/mol

VP
Space group P6_3/mmc (No. 194), 4 atoms in the conventional cell
Cell: a = 3.250 Å, c = 6.107 Å
V ×2 at 0.6667 0.3333 0.7500; neighbours 6 P at 2.42 Å, 12 V at 3.25–3.58 Å
P ×2 at 0.0000 0.0000 0.5000; neighbours 6 V at 2.42 Å
Volume 27.9 Å³ per formula unit, formation energy -21 kcal/mol
Same arrangement of atoms: TiAs, TmTe

YMo2Co10
Space group Immm (No. 71), 26 atoms in the conventional cell
Cell: a = 4.670 Å, b = 8.413 Å, c = 8.433 Å
Y ×2 at 0.5000 0.0000 0.0000; neighbours 18 Co at 2.94–3.20 Å, 2 Mo at 3.02 Å, 2 Y at 4.67 Å
Co ×4 at 0.5000 0.5000 0.2879; neighbours 8 Co at 2.43–2.64 Å, 2 Mo at 2.70 Å, 2 Y at 2.94 Å
Co ×4 at 0.0000 0.7784 0.0000; neighbours 8 Co at 2.42–2.63 Å, 2 Mo at 2.61 Å, 2 Y at 2.99 Å
Co ×8 at 0.7500 0.7500 0.2500; neighbours 8 Co at 2.33–2.58 Å, 2 Mo at 2.58 Å, 2 Y at 3.20 Å
Co ×4 at 0.0000 0.5000 0.8592; neighbours 9 Co at 2.37–2.64 Å, 4 Mo at 2.87 Å, 1 Y at 3.03 Å
Mo ×4 at 0.5000 0.3596 0.0000; neighbours 1 Mo at 2.36 Å, 12 Co at 2.58–2.87 Å, 1 Y at 3.02 Å
Volume 165.6 Å³ per formula unit, formation energy -10 kcal/mol

---

Crystal structures of CH11F3O8S (±4 kcal/mol)

1) P-1, 228.9 Å³ per formula unit, relative energy 0.0 kcal/mol
   H: 1 O at 0.97–1.03 Å
   C: 3 F at 1.33 Å, 1 S at 1.83 Å
   S: 3 O at 1.43–1.45 Å, 1 C at 1.83 Å
   O: 0 to 1 S at 1.43–1.45 Å, 0 to 3 H at 0.97–1.03 Å
   F: 1 C at 1.33 Å

2) P-1, 249.5 Å³ per formula unit, relative energy 82.0 kcal/mol
   H: 0 to 1 O at 0.96–1.05 Å, 0 to 1 H at 0.74 Å
   C: 3 F at 1.32 Å, 1 S at 1.83 Å
   S: 3 O at 1.44–1.45 Å, 1 C at 1.83 Å
   O: 0 to 1 S at 1.44–1.45 Å, 0 to 3 H at 0.96–1.05 Å, 0 to 1 O at 1.21 Å
   F: 1 C at 1.32 Å

---

Crystal structures of MnH21C7NS3 (±7 meV/atom)

a) P-1, 359.0 Å³ per formula unit, energy above the lowest 78 meV/atom; a = 8.869 Å, b = 9.339 Å, c = 9.753 Å, α = 78.0 °, β = 86.9 °, γ = 65.4 °
   Mn: 1 C at 2.02 Å, 3 S at 2.08–2.22 Å, 1 Mn at 2.81 Å
   H: 0 to 1 C at 1.08 Å, 0 to 1 N at 1.04 Å
   C: 1 to 4 H at 1.08 Å, 0 to 1 N at 1.28–1.46 Å, 0 to 1 C at 1.47 Å, 0 to 1 Mn at 2.02 Å, 0 to 1 S at 1.62 Å
   S: 0 to 2 Mn at 2.08–2.22 Å, 0 to 1 C at 1.62 Å
   N: 1 H at 1.04 Å, 2 C at 1.28–1.46 Å

b) P-1, 335.3 Å³ per formula unit, energy above the lowest 0 meV/atom; a = 9.513 Å, b = 9.542 Å, c = 9.610 Å, α = 117.6 °, β = 102.1 °, γ = 107.5 °
   Mn: 4 S at 2.39–2.48 Å
   H: 1 C at 1.09 Å
   C: 3 H at 1.09 Å, 0 to 1 N at 1.49 Å, 0 to 1 S at 1.83 Å
   S: 1 C at 1.83 Å, 1 to 2 Mn at 2.39–2.48 Å
   N: 4 C at 1.49 Å

---

JH7C3NO7 in P2_12_12_1 (No. 19): J = Mn, Fe, Co and Zn (±0.05 eV per atom)

compound   a (Å)  b (Å)  c (Å)   volume per formula unit (Å³)  energy of formation (eV per formula unit)
MnH7C3NO7  7.773  7.961  13.117  202.9                         -18.30
FeH7C3NO7  7.658  7.837  12.982  194.8                         -16.90
CoH7C3NO7  7.645  7.753  12.917  191.4                         -16.60
ZnH7C3NO7  7.645  7.728  12.907  190.6                         -17.53

---

Crystal structures of LiCO2 (±0.6 kcal/mol)

a) P6_3, 64.2 Å³ per formula unit, energy above the lowest 46.1 kcal/mol; a = 15.902 Å, c = 5.274 Å
   Li: 4 O at 1.90–2.01 Å
   C: 2 O at 1.24 Å
   O: 1 C at 1.24 Å, 2 Li at 1.90–2.01 Å

b) P2_1/c, 37.7 Å³ per formula unit, energy above the lowest 0.0 kcal/mol; a = 3.294 Å, b = 5.122 Å, c = 9.233 Å, β = 104.6 °
   Li: 5 O at 1.94–2.31 Å
   C: 2 O at 1.25 Å, 1 C at 1.55 Å
   O: 1 C at 1.25 Å, 2 to 3 Li at 1.94–2.31 Å

---

LiZC2O6 in R-3 (No. 148): Z = V, Cr, Fe and Co (±0.03 eV per atom)

| compound | a (Å) | c (Å) | volume per formula unit (Å³) | Z–O distance (Å) | formation energy (eV per formula unit) |
| --- | --- | --- | --- | --- | --- |
| LiVC2O6 | 4.594 | 14.805 | 90.2 | 2.01 | -19.79 |
| LiCrC2O6 | 4.566 | 14.702 | 88.5 | 1.98 | -19.25 |
| LiFeC2O6 | 4.601 | 14.802 | 90.5 | 2.01 | -17.52 |
| LiCoC2O6 | 4.467 | 14.485 | 83.4 | 1.91 | -16.16 |

---

Crystal structures of Li2CO3 (±0.9 kcal/mol)

1) C2/c, 57.0 Å³ per formula unit, energy above the lowest 0.0 kcal/mol; a = 8.296 Å, b = 4.951 Å, c = 6.101 Å, β = 114.5 °
   Li (0.303, 0.947, 0.164): 4 O at 1.88–1.99 Å
   C (0.500, 0.566, 0.750): 3 O at 1.27–1.29 Å
   O (0.500, 0.823, 0.750): 1 C at 1.27 Å, 2 Li at 1.88 Å
   O (0.853, 0.936, 0.687): 1 C at 1.29 Å, 3 Li at 1.93–1.99 Å
2) P6_3/mcm, 47.5 Å³ per formula unit, energy above the lowest 6.6 kcal/mol; a = 4.562 Å, c = 5.267 Å
   Li (0.667, 0.333, 0.500): 6 O at 2.11 Å
   C (0.000, 0.000, 0.750): 3 O at 1.29 Å
   O (0.000, 0.282, 0.250): 1 C at 1.29 Å, 4 Li at 2.11 Å